Relaxed crystal structures (calculated, ±1.5 kcal/mol per atom)

Th3Pt5
Space group P-62m (No. 189), 8 atoms in the conventional cell
Cell: a = 7.599 Å, c = 3.428 Å
Th ×3; neighbours 8 Pt at 2.81–3.23 Å, 12 Th at 3.43–4.94 Å
Pt ×2; neighbours 3 Th at 2.81 Å, 6 Pt at 2.95 Å
Pt ×3; neighbours 4 Pt at 2.95 Å, 6 Th at 3.05–3.23 Å
Volume 171.4 Å³ per formula unit, formation energy -125 kcal/mol

---

TiPt
Space group Pm-3m (No. 221), 2 atoms in the conventional cell
Cell: a = 3.150 Å
Ti ×1; neighbours 8 Pt at 2.73 Å, 6 Ti at 3.15 Å
Pt ×1; neighbours 8 Ti at 2.73 Å, 6 Pt at 3.15 Å
Volume 31.2 Å³ per formula unit, formation energy -35 kcal/mol